# Crystal structure (computed, machine-learned potential, ±5 kJ/mol per atom)

SmAl2Ge2
Space group P-3m1 (No. 164), 5 atoms in the conventional cell
Cell: a = 4.226 Å, c = 6.803 Å
Sm ×1 at 0.0000 0.0000 0.0000; neighbours 6 Ge at 3.02 Å, 6 Al at 3.46 Å, 6 Sm at 4.23 Å
Al ×2 at 0.3333 0.6667 0.6399; neighbours 4 Ge at 2.53–2.58 Å, 3 Sm at 3.46 Å
Ge ×2 at 0.3333 0.6667 0.2609; neighbours 4 Al at 2.53–2.58 Å, 3 Sm at 3.02 Å
Volume 105.2 Å³ per formula unit, formation energy -248 kJ/mol
Same arrangement of atoms: EuZn2As2, GdAl2Ge2